Crystal structure (calculated, ±0.05 eV/atom)

### KBaV5H4O14
Space group P2_1/c (No. 14), 100 atoms in the conventional cell
Cell: a = 9.575 Å, b = 13.954 Å, c = 10.384 Å, β = 117.23 °
K ×4 at 0.3671 0.3827 0.9922; neighbours 9 O at 2.64–3.36 Å
Ba ×4 at 0.7722 0.1325 0.3862; neighbours 8 O at 2.70–2.93 Å, 1 H at 3.04 Å
V ×4 at 0.0862 0.2251 0.9500; neighbours 6 O at 1.62–2.22 Å
V ×4 at 0.1801 0.0755 0.7966; neighbours 6 O at 1.62–2.32 Å
V ×4 at 0.1638 0.5849 0.7580; neighbours 6 O at 1.64–2.19 Å
V ×4 at 0.3007 0.0636 0.1293; neighbours 6 O at 1.63–2.26 Å
V ×4 at 0.9461 0.4150 0.5794; neighbours 6 O at 1.69–2.13 Å
H ×4 at 0.4535 0.6871 0.4428
H ×4 at 0.4376 0.8117 0.1859
H ×4 at 0.6074 0.2256 0.0892; neighbours 1 Ba at 3.04 Å
H ×4 at 0.4964 0.2763 0.2791
O ×4 at 0.6704 0.4157 0.0912; neighbours 1 V at 1.64 Å, 2 K at 2.64–2.92 Å, 1 Ba at 2.80 Å
O ×4 at 0.3499 0.0609 0.9884; neighbours 2 V at 1.73–1.92 Å
O ×4 at 0.2681 0.0598 0.6973; neighbours 1 V at 1.62 Å, 1 Ba at 2.79 Å, 1 K at 2.82 Å
O ×4 at 0.9692 0.0695 0.6612; neighbours 2 V at 1.83–1.86 Å, 1 Ba at 2.75 Å
O ×4 at 0.2577 0.1974 0.1073; neighbours 2 V at 1.75–1.90 Å, 1 K at 3.22 Å
O ×4 at 0.8461 0.4328 0.6766; neighbours 2 V at 1.70–2.04 Å, 1 Ba at 2.74 Å
O ×4 at 0.1487 0.4403 0.7181; neighbours 3 V at 1.85–2.05 Å, 1 K at 2.77 Å
O ×4 at 0.0761 0.3408 0.9482; neighbours 1 V at 1.62 Å, 1 K at 2.67 Å, 1 Ba at 2.70 Å
O ×4 at 0.9561 0.2958 0.5564; neighbours 2 V at 1.69–2.03 Å, 1 Ba at 2.93 Å
O ×4 at 0.1265 0.7064 0.7137; neighbours 2 V at 1.75–1.98 Å, 1 Ba at 2.83 Å
O ×4 at 0.7632 0.4322 0.3903; neighbours 3 V at 1.91–1.97 Å
O ×4 at 0.1753 0.1996 0.8283; neighbours 2 V at 1.77–1.85 Å, 1 K at 3.15 Å
O ×4 at 0.0554 0.0670 0.9421; neighbours 6 V at 2.13–2.32 Å
O ×4 at 0.4665 0.0662 0.2784; neighbours 1 V at 1.63 Å, 1 Ba at 2.77 Å, 2 K at 2.88–3.36 Å
Volume 308.4 Å³ per formula unit, formation energy -2.105 eV/atom